# Relaxed crystal structures (calculated, machine-learned potential, ±1.2 kcal/mol per atom)

### Eu3Dy
Space group P6_3/mmc (No. 194), 8 atoms in the conventional cell
Cell: a = 7.768 Å, c = 6.268 Å
Eu ×6 at 0.3404 0.1702 0.7500
Dy ×2 at 0.6667 0.3333 0.2500
Volume 163.8 Å³ per formula unit, formation energy 12 kcal/mol
Same arrangement of atoms: FeRh3, Nd3Dy, Cu3Al, Sr3Ac

### KEuDyWO6
Space group F-43m (No. 216), 40 atoms in the conventional cell
Cell: a = 8.251 Å
K ×4 at 0.7500 0.2500 0.7500
Eu ×4 at 0.2500 0.7500 0.2500
Dy ×4 at 0.0000 0.5000 0.5000
W ×4 at 0.0000 0.0000 0.5000
O ×24 at 0.0000 0.0000 0.7319
Volume 140.4 Å³ per formula unit, formation energy -677 kcal/mol
Same arrangement of atoms: NaSrCeFeO6, SrCaHfSnO6, KInHfNbO6, EuMnBiNbO6

### Eu2DyMnO6
Space group Fm-3m (No. 225), 40 atoms in the conventional cell
Cell: a = 8.002 Å
Eu ×8 at 0.7500 0.2500 0.7500
Dy ×4 at 0.0000 0.0000 0.0000
Mn ×4 at 0.5000 0.5000 0.5000
O ×24 at 0.7670 0.0000 0.5000
Volume 128.1 Å³ per formula unit, formation energy -677 kcal/mol
Same arrangement of atoms: Na2LiScCl6, Rb2LiBiF6, Ba2InTaO6, Rb2NaVCl6